# Lowest-energy products of mixtures of solids, 0 K (calculated)

3 SiTe2 + 2 Dy2Te3 = 3 Si + 4 DyTe3   -28 ± 17 kcal/mol
2 PdI2 + 3 Be = 2 BeI2 + BePd2   -100 ± 4 kcal/mol

Dy2Se3 + Pd: no products of lower energy found
PtO2 + B2O3: no products of lower energy found
Tm2Se3 + ZnSe: no products of lower energy found
LiF + InF3 ⟶ LiInF4   -12 ± 4 kJ/mol
2 BiI3 + 3 Mg ⟶ 2 Bi + 3 MgI2   -796 ± 20 kJ/mol
BF3 + Y ⟶ B + YF3   -565 ± 10 kJ/mol
CuF2 + BiF3: no products of lower energy found
BeSe + CdSe: no products of lower energy found
TbBr3 + YbBr3: no products of lower energy found
BaBr2 + Fe: no products of lower energy found

Ag2O + Pd → 2 Ag + PdO   -19 ± 1.8 kcal/mol
NdN + TmN: no products of lower energy found
TlI3 + Sc → Tl + ScI3   -89 ± 2 kcal/mol
2 AlN + 3 Dy → DyAl2 + 2 DyN   -62 ± 14 kcal/mol
Er2O3 + Bi2O3: no products of lower energy found
BaCl2 + Hg: no products of lower energy found
12 RhCl3 + 13 W → 9 WCl4 + 4 WRh3   -221 ± 18 kcal/mol
Ga2S3 + WS2: no products of lower energy found
Er2S3 + Ho2S3: no products of lower energy found
SnTe + 2 Na → Sn + Na2Te   -63 ± 4 kcal/mol

3 MnF2 + 2 La → 3 Mn + 2 LaF3   −854 ± 20 kJ/mol
NaBr + ZrBr4: no products of lower energy found
ThO2 + SrO: no products of lower energy found
Al2Se3 + USe3: no products of lower energy found
4 HgI2 + 4 CsI → Cs2Hg3I8 + Cs2HgI4   −45 ± 14 kJ/mol
CCl3 + Eu → C + EuCl3   −818 ± 10 kJ/mol